## Relaxed crystal structures (computed, ±5 kJ/mol per atom)

### C4AsN4S4Cl2O2F5
Space group P2_1/c (No. 14), 88 atoms in the conventional cell
Cell: a = 11.527 Å, b = 10.621 Å, c = 13.702 Å, β = 122.22 °
As ×4 at 0.5503 0.7475 0.3143
C ×4 at 0.2689 0.4367 0.2053
C ×4 at 0.8894 0.3899 0.6686
C ×4 at 0.7580 0.9891 0.2122
C ×4 at 0.0001 0.1995 0.2015
S ×4 at 0.0660 0.6850 0.5028
S ×4 at 0.4364 0.3493 0.3964
S ×4 at 0.8079 0.4298 0.5236
S ×4 at 0.7077 0.0348 0.6498
N ×4 at 0.6267 0.8576 0.2458
N ×4 at 0.0284 0.2407 0.1283
N ×4 at 0.1368 0.9298 0.7554
N ×4 at 0.3289 0.0522 0.8939
Cl ×4 at 0.9038 0.7534 0.6578
Cl ×4 at 0.8238 0.9727 0.4354
O ×4 at 0.1840 0.5206 0.7316
O ×4 at 0.2865 0.8587 0.4119
F ×4 at 0.7133 0.8045 0.9089
F ×4 at 0.5291 0.6364 0.2151
F ×4 at 0.6082 0.3082 0.2848
F ×4 at 0.4286 0.3653 0.0919
F ×4 at 0.4822 0.6492 0.3697
Volume 354.8 Å³ per formula unit, formation energy -1388 kJ/mol

### C4AsS2Cl2O2F13
Space group P2_1/c (No. 14), 96 atoms in the conventional cell
Cell: a = 10.051 Å, b = 10.916 Å, c = 12.405 Å, β = 97.05 °
As ×4 at 0.7794 0.1441 0.0134
C ×4 at 0.8185 0.9196 0.3596
C ×4 at 0.3484 0.4691 0.8281
C ×4 at 0.1543 0.1850 0.7193
C ×4 at 0.6712 0.6455 0.2468
S ×4 at 0.7054 0.7122 0.6702
S ×4 at 0.8252 0.8418 0.8450
Cl ×4 at 0.0022 0.3286 0.2653
Cl ×4 at 0.4597 0.3371 0.6763
O ×4 at 0.6020 0.8747 0.1722
O ×4 at 0.2388 0.2483 0.9245
F ×4 at 0.1887 0.9261 0.1080
F ×4 at 0.0552 0.8037 0.9694
F ×4 at 0.2373 0.4962 0.8701
F ×4 at 0.5562 0.9396 0.5923
F ×4 at 0.6128 0.0647 0.7237
F ×4 at 0.7006 0.5983 0.8953
F ×4 at 0.8344 0.0113 0.0803
F ×4 at 0.6196 0.4118 0.4947
F ×4 at 0.7320 0.2255 0.4428
F ×4 at 0.1830 0.5250 0.1919
F ×4 at 0.0871 0.0790 0.5565
F ×4 at 0.0687 0.4076 0.7134
F ×4 at 0.2484 0.7891 0.8663
Volume 337.7 Å³ per formula unit, formation energy -3259 kJ/mol

### C2H2AsCl2NO
Space group Cmce (No. 64), 72 atoms in the conventional cell
Cell: a = 5.408 Å, b = 12.906 Å, c = 17.306 Å
As ×8 at 0.0000 0.1157 0.2090
H ×16 at 0.6799 0.3485 0.3266
C ×8 at 0.5000 0.3700 0.3508
C ×8 at 0.5000 0.4642 0.4741
N ×8 at 0.5000 0.4142 0.4158
Cl ×8 at 0.0000 0.2305 0.3469
Cl ×8 at 0.0000 0.0237 0.0972
O ×8 at 0.2500 0.0403 0.2500
Volume 151.0 Å³ per formula unit, formation energy -122 kJ/mol

### RhH9C3As3Cl3O3
Space group P2_1/c (No. 14), 88 atoms in the conventional cell
Cell: a = 8.811 Å, b = 8.808 Å, c = 16.405 Å, β = 112.48 °
As ×4 at 0.2346 0.3516 0.0759
As ×4 at 0.8722 0.2802 0.0254
As ×4 at 0.0617 0.4156 0.8800
H ×4 at 0.0212 0.2503 0.2533
H ×4 at 0.5242 0.2189 0.6217
H ×4 at 0.4546 0.2528 0.2095
H ×4 at 0.2292 0.3186 0.8016
H ×4 at 0.3589 0.6035 0.5059
H ×4 at 0.2260 0.9003 0.8908
H ×4 at 0.9314 0.5587 0.2668
H ×4 at 0.8348 0.4947 0.5293
H ×4 at 0.6024 0.8813 0.8794
Rh ×4 at 0.1967 0.6021 0.1113
C ×4 at 0.5744 0.7630 0.8606
C ×4 at 0.0997 0.1525 0.2799
C ×4 at 0.7675 0.3995 0.5416
Cl ×4 at 0.2783 0.4969 0.2553
Cl ×4 at 0.8157 0.1426 0.8449
Cl ×4 at 0.5344 0.1262 0.3883
O ×4 at 0.1438 0.8982 0.3909
O ×4 at 0.9202 0.7762 0.9232
O ×4 at 0.2205 0.1776 0.4665
Volume 294.1 Å³ per formula unit, formation energy -1266 kJ/mol

### Na2CoCAsO7
Space group P2_1/m (No. 11), 24 atoms in the conventional cell
Cell: a = 5.154 Å, b = 6.419 Å, c = 8.854 Å, β = 92.11 °
Na ×4 at 0.7348 0.5096 0.7683
Co ×2 at 0.2893 0.2500 0.6609
As ×2 at 0.2132 0.7500 0.5733
C ×2 at 0.2124 0.2500 0.9178
O ×2 at 0.8287 0.7500 0.9461
O ×2 at 0.4408 0.2500 0.8593
O ×2 at 0.0310 0.2500 0.8104
O ×4 at 0.2997 0.9536 0.6829
O ×2 at 0.6384 0.2500 0.5913
O ×2 at 0.8863 0.7500 0.5392
Volume 146.4 Å³ per formula unit, formation energy -1948 kJ/mol

### Na3CoCAsO7
Space group P2_1/m (No. 11), 26 atoms in the conventional cell
Cell: a = 5.141 Å, b = 6.738 Å, c = 8.995 Å, β = 90.66 °
Na ×2 at 0.7667 0.2500 0.9200
Na ×4 at 0.2487 0.0030 0.7425
Co ×2 at 0.7816 0.7500 0.6563
As ×2 at 0.7006 0.2500 0.5842
C ×2 at 0.7234 0.7500 0.9414
O ×2 at 0.2946 0.2500 0.9168
O ×2 at 0.9479 0.7500 0.8791
O ×2 at 0.5186 0.7500 0.8576
O ×2 at 0.3748 0.2500 0.5562
O ×2 at 0.1582 0.7500 0.5820
O ×4 at 0.7793 0.0538 0.6920
Volume 155.8 Å³ per formula unit, formation energy -2306 kJ/mol

### Na5Co2C4AsO16
Space group P1 (No. 1), 56 atoms in the conventional cell
Cell: a = 9.494 Å, b = 9.519 Å, c = 9.713 Å, α = 61.13 °, β = 61.32 °, γ = 62.15 °
Na ×1 at 0.5326 0.5300 0.9629
Na ×1 at 0.5691 0.8456 0.0503
Na ×1 at 0.5202 0.0632 0.5655
Na ×1 at 0.3626 0.7467 0.6910
Na ×1 at 0.0745 0.5224 0.8249
Na ×1 at 0.2100 0.7062 0.3612
Na ×1 at 0.9672 0.9614 0.5387
Na ×1 at 0.8663 0.5534 0.5337
Na ×1 at 0.6957 0.1981 0.7340
Na ×1 at 0.7352 0.4051 0.1894
Co ×1 at 0.1179 0.6221 0.1191
Co ×1 at 0.1268 0.1181 0.1280
Co ×1 at 0.1191 0.1403 0.6300
Co ×1 at 0.6241 0.1172 0.1409
As ×1 at 0.4925 0.5196 0.4874
As ×1 at 0.7483 0.7491 0.7431
C ×1 at 0.3458 0.3233 0.9877
C ×1 at 0.2611 0.9121 0.9248
C ×1 at 0.9123 0.2612 0.9194
C ×1 at 0.9142 0.8978 0.9164
C ×1 at 0.3357 0.3543 0.3342
C ×1 at 0.3290 0.9922 0.3401
C ×1 at 0.9904 0.3282 0.3340
C ×1 at 0.9012 0.9165 0.2690
O ×1 at 0.4967 0.2999 0.9751
O ×1 at 0.2572 0.9307 0.0502
O ×1 at 0.3160 0.2011 0.9962
O ×1 at 0.2676 0.7634 0.9470
O ×1 at 0.2368 0.4694 0.9789
O ×1 at 0.6385 0.4940 0.5603
O ×1 at 0.5756 0.3075 0.5255
O ×1 at 0.2678 0.0250 0.7843
O ×1 at 0.9483 0.7434 0.0141
O ×1 at 0.0386 0.2511 0.9448
O ×1 at 0.5159 0.6174 0.2872
O ×1 at 0.3000 0.6002 0.6016
O ×1 at 0.4819 0.2429 0.3038
O ×1 at 0.3055 0.9912 0.4802
O ×1 at 0.7703 0.2586 0.0396
O ×1 at 0.0166 0.9401 0.7700
O ×1 at 0.4713 0.9909 0.2240
O ×1 at 0.2280 0.3299 0.4787
O ×1 at 0.9241 0.2831 0.7750
O ×1 at 0.7712 0.0034 0.9657
O ×1 at 0.9478 0.6972 0.6143
O ×1 at 0.7376 0.6206 0.9397
O ×1 at 0.3077 0.4963 0.2158
O ×1 at 0.2096 0.9855 0.3150
O ×1 at 0.9750 0.2198 0.4790
O ×1 at 0.6183 0.7256 0.6894
O ×1 at 0.6912 0.9503 0.7300
O ×1 at 0.0101 0.7762 0.2557
O ×1 at 0.9901 0.4739 0.3077
O ×1 at 0.9393 0.0304 0.2687
O ×1 at 0.9977 0.3031 0.2108
O ×1 at 0.7459 0.9440 0.2959
Volume 321.0 Å³ per formula unit, formation energy -4379 kJ/mol

### Cr3CAs
Space group Cmcm (No. 63), 20 atoms in the conventional cell
Cell: a = 2.990 Å, b = 10.201 Å, c = 7.486 Å
Cr ×8 at 0.0000 0.3749 0.9489
Cr ×4 at 0.0000 0.0408 0.7500
As ×4 at 0.5000 0.2394 0.7500
C ×4 at 0.5000 0.5000 0.0000
Volume 57.1 Å³ per formula unit, formation energy -64 kJ/mol

---

### Cr12CAs5
Space group Pmm2 (No. 25), 18 atoms in the conventional cell
Cell: a = 3.244 Å, b = 11.087 Å, c = 6.394 Å
Cr ×1 at 0.5000 0.5000 0.2683; neighbours 2 C at 2.18 Å, 2 As at 2.47 Å, 10 Cr at 2.53–3.24 Å
Cr ×1 at 0.5000 0.0000 0.7367; neighbours 4 As at 2.35–2.44 Å, 10 Cr at 2.69–3.24 Å
Cr ×2 at 0.5000 0.3888 0.6144; neighbours 2 C at 2.17 Å, 10 Cr at 2.47–3.24 Å, 2 As at 2.50–2.53 Å
Cr ×2 at 0.5000 0.8641 0.1299; neighbours 4 As at 2.36–2.41 Å, 10 Cr at 2.79–3.24 Å
Cr ×1 at 0.0000 0.5000 0.8755; neighbours 1 C at 2.43 Å, 4 As at 2.53 Å, 10 Cr at 2.63–3.30 Å
Cr ×1 at 0.0000 0.0000 0.4004; neighbours 5 As at 2.55–2.59 Å, 10 Cr at 2.69–3.41 Å
Cr ×2 at 0.0000 0.2060 0.7969; neighbours 5 As at 2.52–2.63 Å, 11 Cr at 2.79–3.41 Å
Cr ×2 at 0.0000 0.6813 0.3196; neighbours 1 C at 2.30 Å, 4 As at 2.56–2.62 Å, 9 Cr at 2.60–3.30 Å
As ×2 at 0.5000 0.3398 0.0002; neighbours 9 Cr at 2.41–2.62 Å
As ×2 at 0.5000 0.8270 0.4999; neighbours 9 Cr at 2.40–2.59 Å
As ×1 at 0.0000 0.0000 0.0022; neighbours 9 Cr at 2.35–2.63 Å
C ×1 at 0.0000 0.5000 0.4956; neighbours 9 Cr at 2.17–2.43 Å
Volume 229.9 Å³ per formula unit, formation energy -107 kJ/mol

---

### Cr30C4As11
Space group Amm2 (No. 38), 90 atoms in the conventional cell
Cell: a = 3.147 Å, b = 54.962 Å, c = 6.343 Å
Cr ×2 at 0.5000 0.5000 0.7684; neighbours 4 As at 2.33–2.44 Å, 10 Cr at 2.63–3.15 Å
Cr ×4 at 0.5000 0.6023 0.2328; neighbours 2 C at 2.15 Å, 2 As at 2.47 Å, 10 Cr at 2.54–3.15 Å
Cr ×4 at 0.5000 0.7008 0.7321; neighbours 2 C at 2.15 Å, 2 As at 2.48 Å, 10 Cr at 2.54–3.15 Å
Cr ×4 at 0.5000 0.5795 0.8842; neighbours 2 C at 2.16 Å, 2 As at 2.51–2.53 Å, 10 Cr at 2.51–3.15 Å
Cr ×4 at 0.5000 0.6778 0.3837; neighbours 2 C at 2.15 Å, 2 As at 2.47–2.50 Å, 10 Cr at 2.52–3.15 Å
Cr ×4 at 0.5000 0.7763 0.8835; neighbours 2 C at 2.15 Å, 2 As at 2.46–2.49 Å, 10 Cr at 2.52–3.15 Å
Cr ×4 at 0.5000 0.8748 0.3837; neighbours 2 C at 2.14 Å, 2 As at 2.46–2.49 Å, 10 Cr at 2.51–3.15 Å
Cr ×4 at 0.5000 0.9717 0.8707; neighbours 4 As at 2.35–2.40 Å, 10 Cr at 2.74–3.15 Å
Cr ×2 at 0.0000 0.5000 0.1008; neighbours 5 As at 2.52–2.58 Å, 10 Cr at 2.63–3.42 Å
Cr ×4 at 0.0000 0.6020 0.6206; neighbours 1 C at 2.42 Å, 4 As at 2.51 Å, 12 Cr at 2.61–3.45 Å
Cr ×4 at 0.0000 0.7007 0.1210; neighbours 1 C at 2.41 Å, 4 As at 2.51 Å, 12 Cr at 2.61–3.42 Å
Cr ×4 at 0.0000 0.5422 0.7042; neighbours 5 As at 2.48–2.66 Å, 11 Cr at 2.74–3.42 Å
Cr ×4 at 0.0000 0.6398 0.1904; neighbours 1 C at 2.36 Å, 4 As at 2.52–2.53 Å, 12 Cr at 2.60–3.44 Å
Cr ×4 at 0.0000 0.7381 0.6897; neighbours 1 C at 2.38 Å, 4 As at 2.52 Å, 12 Cr at 2.60–3.43 Å
Cr ×4 at 0.0000 0.8365 0.1891; neighbours 1 C at 2.37 Å, 4 As at 2.52 Å, 12 Cr at 2.60–3.44 Å
Cr ×4 at 0.0000 0.9346 0.6781; neighbours 1 C at 2.33 Å, 4 As at 2.54–2.58 Å, 10 Cr at 2.56–3.45 Å
As ×4 at 0.5000 0.5694 0.4981; neighbours 9 Cr at 2.40–2.58 Å
As ×4 at 0.5000 0.6680 0.9998; neighbours 9 Cr at 2.46–2.53 Å
As ×4 at 0.5000 0.7664 0.5000; neighbours 9 Cr at 2.46–2.53 Å
As ×4 at 0.5000 0.8650 0.0006; neighbours 9 Cr at 2.47–2.53 Å
As ×4 at 0.5000 0.9646 0.5010; neighbours 9 Cr at 2.38–2.58 Å
As ×2 at 0.0000 0.5000 0.4978; neighbours 9 Cr at 2.33–2.66 Å
C ×4 at 0.0000 0.6027 0.0023; neighbours 9 Cr at 2.14–2.42 Å
C ×4 at 0.0000 0.7008 0.5007; neighbours 9 Cr at 2.15–2.41 Å
Volume 548.5 Å³ per formula unit, formation energy -222 kJ/mol

---

### LiCrCAsO7
Space group P2_1 (No. 4), 22 atoms in the conventional cell
Cell: a = 5.089 Å, b = 6.344 Å, c = 8.346 Å, β = 93.27 °
Li ×2 at 0.2111 0.4758 0.8025; neighbours 5 O at 1.92–2.16 Å
Cr ×2 at 0.7933 0.2426 0.6782; neighbours 6 O at 1.80–1.96 Å
As ×2 at 0.7203 0.7499 0.5747; neighbours 4 O at 1.66–1.70 Å
C ×2 at 0.7159 0.2557 0.9521; neighbours 3 O at 1.21–1.35 Å
O ×2 at 0.3434 0.7242 0.9110; neighbours 1 C at 1.21 Å, 1 Li at 1.92 Å
O ×2 at 0.9512 0.2540 0.8973; neighbours 1 C at 1.31 Å, 1 Cr at 1.96 Å, 1 Li at 2.12 Å
O ×2 at 0.5377 0.2838 0.8281; neighbours 1 C at 1.35 Å, 1 Cr at 1.87 Å, 1 Li at 2.06 Å
O ×2 at 0.8003 0.9601 0.6931; neighbours 1 As at 1.70 Å, 1 Cr at 1.80 Å
O ×2 at 0.8305 0.5499 0.6873; neighbours 1 As at 1.66 Å, 1 Cr at 1.96 Å, 1 Li at 2.16 Å
O ×2 at 0.1342 0.2674 0.6001; neighbours 1 As at 1.68 Å, 1 Cr at 1.89 Å, 1 Li at 2.16 Å
O ×2 at 0.3955 0.7389 0.5299; neighbours 1 As at 1.67 Å, 1 Cr at 1.94 Å
Volume 134.5 Å³ per formula unit, formation energy -1788 kJ/mol

---

### Na2CrCAsO7
Space group P2_1/m (No. 11), 24 atoms in the conventional cell
Cell: a = 5.216 Å, b = 6.603 Å, c = 8.912 Å, β = 91.54 °
Na ×4 at 0.2305 0.0038 0.7780; neighbours 6 O at 2.24–2.78 Å
Cr ×2 at 0.7879 0.7500 0.6562; neighbours 6 O at 1.97–2.00 Å
As ×2 at 0.7125 0.2500 0.5761; neighbours 4 O at 1.67–1.70 Å
C ×2 at 0.7109 0.7500 0.9214; neighbours 3 O at 1.24–1.31 Å
O ×2 at 0.3294 0.2500 0.9425; neighbours 1 C at 1.24 Å, 2 Na at 2.24 Å
O ×2 at 0.9382 0.7500 0.8638; neighbours 1 C at 1.30 Å, 1 Cr at 1.99 Å, 2 Na at 2.40 Å
O ×2 at 0.5283 0.7500 0.8173; neighbours 1 C at 1.31 Å, 1 Cr at 2.00 Å, 2 Na at 2.31 Å
O ×4 at 0.8005 0.0478 0.6776; neighbours 1 As at 1.67 Å, 1 Cr at 1.98 Å, 1 Na at 2.41 Å
O ×2 at 0.1458 0.7500 0.5906; neighbours 1 As at 1.68 Å, 1 Cr at 1.97 Å, 2 Na at 2.40 Å
O ×2 at 0.3901 0.2500 0.5455; neighbours 1 As at 1.70 Å, 1 Cr at 2.00 Å, 2 Na at 2.78 Å
Volume 153.4 Å³ per formula unit, formation energy -2245 kJ/mol